## Relaxed crystal structures (calculated, ±1.2 kcal/mol per atom)

KCaH4P3O11
Space group P2_1/c (No. 14), 160 atoms in the conventional cell
Cell: a = 7.786 Å, b = 12.583 Å, c = 20.103 Å, β = 90.28 °
K ×4; neighbours 9 O at 2.71–3.41 Å
K ×4; neighbours 9 O at 2.67–3.49 Å
Ca ×4; neighbours 7 O at 2.32–2.47 Å
Ca ×4; neighbours 7 O at 2.39–2.43 Å
P ×4; neighbours 4 O at 1.48–1.61 Å
P ×4; neighbours 4 O at 1.48–1.61 Å
P ×4; neighbours 4 O at 1.48–1.61 Å
P ×4; neighbours 4 O at 1.48–1.61 Å
P ×4; neighbours 4 O at 1.47–1.62 Å
P ×4; neighbours 4 O at 1.48–1.60 Å
H ×4; neighbours 1 O at 0.97 Å
H ×4; neighbours 1 O at 0.96 Å
H ×4; neighbours 1 O at 0.97 Å
H ×4; neighbours 1 O at 0.97 Å
H ×4; neighbours 1 O at 0.97 Å
H ×4; neighbours 1 O at 0.97 Å
H ×4; neighbours 1 O at 0.96 Å
H ×4; neighbours 1 O at 0.97 Å
O ×4; neighbours 1 P at 1.48 Å, 1 Ca at 2.43 Å, 2 K at 2.81–3.41 Å
O ×4; neighbours 1 P at 1.48 Å, 1 Ca at 2.47 Å, 1 K at 2.87 Å
O ×4; neighbours 2 P at 1.61 Å
O ×4; neighbours 1 P at 1.48 Å, 1 Ca at 2.39 Å
O ×4; neighbours 1 P at 1.48 Å, 1 Ca at 2.47 Å, 1 K at 3.04 Å
O ×4; neighbours 2 P at 1.60 Å
O ×4; neighbours 1 P at 1.48 Å, 1 Ca at 2.39 Å
O ×4; neighbours 1 P at 1.48 Å, 1 Ca at 2.35 Å, 1 K at 2.71 Å
O ×4; neighbours 2 P at 1.61 Å, 1 K at 2.91 Å
O ×4; neighbours 1 P at 1.48 Å, 1 Ca at 2.39 Å
O ×4; neighbours 1 P at 1.48 Å, 1 Ca at 2.41 Å, 2 K at 2.78–3.37 Å
O ×4; neighbours 2 P at 1.60 Å, 1 K at 3.49 Å
O ×4; neighbours 1 P at 1.49 Å, 1 Ca at 2.39 Å, 1 K at 2.80 Å
O ×4; neighbours 1 P at 1.47 Å, 1 Ca at 2.32 Å, 1 K at 2.78 Å
O ×4; neighbours 2 P at 1.60 Å
O ×4; neighbours 1 P at 1.48 Å, 1 Ca at 2.39 Å
O ×4; neighbours 1 P at 1.48 Å, 1 Ca at 2.34 Å, 1 K at 2.84 Å
O ×4; neighbours 2 P at 1.60 Å, 2 K at 3.22–3.47 Å
O ×4; neighbours 2 H at 0.96 Å, 2 K at 2.77–2.82 Å
O ×4; neighbours 2 H at 0.97 Å, 1 Ca at 2.40 Å
O ×4; neighbours 2 H at 0.97 Å, 1 Ca at 2.43 Å, 1 K at 2.93 Å
O ×4; neighbours 2 H at 0.96 Å, 1 K at 2.67 Å
Volume 246.2 Å³ per formula unit, formation energy -1044 kcal/mol

KCaHPO4
Space group C2/m (No. 12), 32 atoms in the conventional cell
Cell: a = 7.322 Å, b = 8.206 Å, c = 7.775 Å, β = 96.92 °
K ×4; neighbours 8 O at 2.76–3.05 Å
Ca ×4; neighbours 6 O at 2.28–2.48 Å
P ×4; neighbours 4 O at 1.51–1.56 Å
H ×4
O ×4; neighbours 1 P at 1.56 Å, 2 Ca at 2.35 Å, 2 K at 3.05 Å
O ×4; neighbours 1 P at 1.51 Å, 4 K at 2.76–2.84 Å
O ×8; neighbours 1 P at 1.55 Å, 2 Ca at 2.28–2.48 Å, 1 K at 2.98 Å
Volume 116.0 Å³ per formula unit, formation energy -422 kcal/mol

K2CaV4H14O19
Space group P2_1/c (No. 14), 160 atoms in the conventional cell
Cell: a = 7.917 Å, b = 14.656 Å, c = 15.861 Å, β = 110.02 °
K ×4; neighbours 9 O at 2.70–3.13 Å
K ×4; neighbours 7 O at 2.65–2.86 Å
Ca ×4; neighbours 7 O at 2.37–2.58 Å
V ×4; neighbours 5 O at 1.62–1.97 Å
V ×4; neighbours 5 O at 1.65–1.97 Å
V ×4; neighbours 5 O at 1.62–1.98 Å
V ×4; neighbours 5 O at 1.65–1.98 Å
H ×4; neighbours 1 O at 0.98 Å
H ×4; neighbours 1 O at 0.98 Å
H ×4; neighbours 1 O at 0.98 Å
H ×4; neighbours 1 O at 0.98 Å
H ×4; neighbours 1 O at 0.98 Å
H ×4; neighbours 1 O at 0.97 Å
H ×4; neighbours 1 O at 0.98 Å
H ×4; neighbours 1 O at 0.97 Å
H ×4; neighbours 1 O at 0.97 Å
H ×4; neighbours 1 O at 0.97 Å
H ×4; neighbours 1 O at 0.98 Å
H ×4; neighbours 1 O at 0.97 Å
H ×4; neighbours 1 O at 0.97 Å
H ×4; neighbours 1 O at 0.97 Å
O ×4; neighbours 3 V at 1.90–1.97 Å
O ×4; neighbours 3 V at 1.92–1.98 Å, 1 K at 3.13 Å
O ×4; neighbours 1 V at 1.67 Å
O ×4; neighbours 1 V at 1.62 Å, 2 K at 2.65–2.70 Å
O ×4; neighbours 3 V at 1.91–1.97 Å
O ×4; neighbours 1 V at 1.65 Å, 1 Ca at 2.58 Å
O ×4; neighbours 3 V at 1.92–1.98 Å
O ×4; neighbours 1 V at 1.65 Å, 1 Ca at 2.43 Å, 2 K at 2.68–2.82 Å
O ×4; neighbours 1 V at 1.62 Å, 2 K at 2.71–2.75 Å
O ×4; neighbours 1 V at 1.68 Å
O ×4; neighbours 1 V at 1.66 Å, 1 Ca at 2.37 Å
O ×4; neighbours 1 V at 1.65 Å, 2 K at 2.84–2.87 Å
O ×4; neighbours 2 H at 0.98 Å, 1 Ca at 2.38 Å, 1 K at 2.97 Å
O ×4; neighbours 2 H at 0.98 Å, 1 Ca at 2.38 Å, 1 K at 2.86 Å
O ×4; neighbours 2 H at 0.97 Å, 1 Ca at 2.39 Å
O ×4; neighbours 2 H at 0.97 Å, 1 Ca at 2.38 Å, 1 K at 2.99 Å
O ×4; neighbours 2 H at 0.97 Å, 2 K at 2.75–2.81 Å
O ×4; neighbours 2 H at 0.97 Å, 1 K at 2.74 Å
O ×4; neighbours 2 H at 0.97 Å, 1 K at 2.71 Å
Volume 432.3 Å³ per formula unit, formation energy -1669 kcal/mol

LiCa2Mn2HSi5O15
Space group P-1 (No. 2), 52 atoms in the conventional cell
Cell: a = 6.809 Å, b = 7.655 Å, c = 11.713 Å, α = 106.03 °, β = 91.98 °, γ = 94.66 °
Li ×2; neighbours 4 O at 1.92–2.07 Å
Ca ×2; neighbours 6 O at 2.29–2.42 Å
Ca ×2; neighbours 8 O at 2.31–3.10 Å
Mn ×2; neighbours 6 O at 2.13–2.29 Å
Mn ×2; neighbours 6 O at 2.08–2.23 Å
Si ×2; neighbours 4 O at 1.60–1.66 Å
Si ×2; neighbours 4 O at 1.59–1.67 Å
Si ×2; neighbours 4 O at 1.59–1.68 Å
Si ×2; neighbours 4 O at 1.60–1.64 Å
Si ×2; neighbours 4 O at 1.59–1.67 Å
H ×2; neighbours 1 O at 1.03 Å
O ×2; neighbours 1 Si at 1.60 Å, 1 Li at 1.99 Å, 1 Ca at 2.29 Å
O ×2; neighbours 1 Si at 1.61 Å, 1 Mn at 2.23 Å, 2 Ca at 2.37–2.42 Å
O ×2; neighbours 2 Si at 1.64 Å, 1 Li at 2.01 Å
O ×2; neighbours 1 Si at 1.61 Å, 2 Mn at 2.20–2.26 Å, 1 Ca at 2.36 Å
O ×2; neighbours 1 Si at 1.59 Å, 1 Mn at 2.13 Å, 1 Ca at 2.34 Å
O ×2; neighbours 2 Si at 1.64–1.67 Å, 1 Ca at 2.45 Å
O ×2; neighbours 1 Si at 1.59 Å, 1 Mn at 2.08 Å, 1 Ca at 2.31 Å
O ×2; neighbours 1 Si at 1.60 Å, 2 Mn at 2.19–2.29 Å, 1 Ca at 2.33 Å
O ×2; neighbours 2 Si at 1.63–1.68 Å, 2 Ca at 2.62–3.10 Å
O ×2; neighbours 1 Si at 1.60 Å, 2 Mn at 2.19 Å, 1 Ca at 2.34 Å
O ×2; neighbours 1 H at 1.03 Å, 1 Si at 1.63 Å, 1 Mn at 2.22 Å
O ×2; neighbours 2 Si at 1.64–1.67 Å, 1 Ca at 2.67 Å
O ×2; neighbours 1 Si at 1.59 Å, 1 Mn at 2.13 Å, 1 Ca at 2.31 Å
O ×2; neighbours 1 Si at 1.61 Å, 1 Li at 1.92 Å, 1 Mn at 2.15 Å, 1 Ca at 2.35 Å
O ×2; neighbours 2 Si at 1.66 Å, 1 Li at 2.07 Å
Volume 291.9 Å³ per formula unit, formation energy -1786 kcal/mol

LiCaH8P3O13
Space group P-1 (No. 2), 52 atoms in the conventional cell
Cell: a = 7.181 Å, b = 7.556 Å, c = 10.144 Å, α = 85.54 °, β = 74.48 °, γ = 78.63 °
Li ×1; neighbours 6 O at 2.03–2.23 Å
Li ×1; neighbours 6 O at 2.11–2.19 Å
Ca ×2; neighbours 7 O at 2.32–2.43 Å
P ×2; neighbours 4 O at 1.48–1.61 Å
P ×2; neighbours 4 O at 1.48–1.61 Å
P ×2; neighbours 4 O at 1.48–1.61 Å
H ×2; neighbours 1 O at 0.98 Å
H ×2; neighbours 1 O at 0.98 Å
H ×2; neighbours 1 O at 0.97 Å
H ×2; neighbours 1 O at 0.98 Å
H ×2; neighbours 1 O at 0.97 Å
H ×2; neighbours 1 O at 0.97 Å
H ×2; neighbours 1 O at 0.97 Å
H ×2; neighbours 1 O at 0.97 Å
O ×2; neighbours 1 P at 1.49 Å, 1 Li at 2.03 Å, 1 Ca at 2.43 Å
O ×2; neighbours 1 P at 1.48 Å, 1 Ca at 2.32 Å
O ×2; neighbours 2 P at 1.61 Å
O ×2; neighbours 2 P at 1.60 Å
O ×2; neighbours 1 P at 1.49 Å, 1 Li at 2.12 Å, 1 Ca at 2.38 Å
O ×2; neighbours 1 P at 1.48 Å
O ×2; neighbours 2 P at 1.60 Å
O ×2; neighbours 1 P at 1.48 Å, 1 Li at 2.14 Å, 1 Ca at 2.42 Å
O ×2; neighbours 1 P at 1.48 Å, 1 Ca at 2.39 Å
O ×2; neighbours 2 H at 0.98 Å, 1 Ca at 2.40 Å
O ×2; neighbours 2 H at 0.97 Å, 1 Li at 2.11 Å, 1 Ca at 2.42 Å
O ×2; neighbours 2 H at 0.97 Å, 1 Li at 2.23 Å
O ×2; neighbours 2 H at 0.97 Å, 1 Li at 2.19 Å
Volume 259.8 Å³ per formula unit, formation energy -1201 kcal/mol

Ca19Mg8H54
Space group Im-3 (No. 204), 162 atoms in the conventional cell
Cell: a = 12.110 Å
Ca ×24; neighbours 9 H at 2.23–3.05 Å
Ca ×12; neighbours 10 H at 2.34–2.47 Å
Ca ×2; neighbours 12 H at 2.46 Å
Mg ×16; neighbours 6 H at 1.93–1.99 Å
H ×48; neighbours 1 Mg at 1.93 Å, 3 Ca at 2.24–2.49 Å
H ×24; neighbours 4 Ca at 2.23–2.34 Å
H ×24; neighbours 2 Mg at 1.99 Å, 2 Ca at 2.34–2.46 Å
H ×12; neighbours 6 Ca at 2.32–3.05 Å
Volume 887.9 Å³ per formula unit, formation energy -983 kcal/mol

Ca2MgH4P2O10
Space group P-1 (No. 2), 19 atoms in the conventional cell
Cell: a = 5.413 Å, b = 5.704 Å, c = 6.755 Å, α = 107.41 °, β = 97.21 °, γ = 108.60 °
Ca ×2; neighbours 8 O at 2.36–2.67 Å
Mg ×1; neighbours 6 O at 1.99–2.13 Å
P ×2; neighbours 4 O at 1.52–1.56 Å
H ×2; neighbours 1 O at 0.99 Å
H ×2; neighbours 1 O at 0.99 Å
O ×2; neighbours 2 H at 0.99 Å, 1 Mg at 1.99 Å, 1 Ca at 2.38 Å
O ×2; neighbours 1 P at 1.56 Å, 1 Mg at 2.10 Å, 2 Ca at 2.58–2.67 Å
O ×2; neighbours 1 P at 1.55 Å, 1 Mg at 2.13 Å, 2 Ca at 2.50–2.58 Å
O ×2; neighbours 1 P at 1.52 Å, 2 Ca at 2.39–2.46 Å
O ×2; neighbours 1 P at 1.54 Å, 1 Ca at 2.36 Å
Volume 182.9 Å³ per formula unit, formation energy -1119 kcal/mol

Ca2Mg5H2Si8O24
Space group C2/m (No. 12), 82 atoms in the conventional cell
Cell: a = 9.806 Å, b = 17.968 Å, c = 5.257 Å, β = 104.86 °
Ca ×4; neighbours 8 O at 2.32–2.73 Å
Mg ×4; neighbours 6 O at 2.06–2.08 Å
Mg ×4; neighbours 6 O at 2.01–2.12 Å
Mg ×2; neighbours 6 O at 2.06 Å
Si ×8; neighbours 4 O at 1.60–1.63 Å
Si ×8; neighbours 4 O at 1.59–1.67 Å
H ×4; neighbours 1 O at 0.96 Å
O ×8; neighbours 1 Si at 1.60 Å, 3 Mg at 2.06–2.12 Å
O ×8; neighbours 1 Si at 1.61 Å, 2 Mg at 2.07 Å, 1 Ca at 2.39 Å
O ×4; neighbours 1 H at 0.96 Å, 3 Mg at 2.06–2.08 Å
O ×8; neighbours 1 Si at 1.59 Å, 1 Mg at 2.01 Å, 1 Ca at 2.32 Å
O ×8; neighbours 2 Si at 1.63–1.66 Å, 1 Ca at 2.73 Å
O ×8; neighbours 2 Si at 1.63–1.67 Å, 1 Ca at 2.54 Å
O ×4; neighbours 2 Si at 1.62 Å
Volume 447.7 Å³ per formula unit, formation energy -2973 kcal/mol